# Sm2O3 with oxides of group 13 (computed, machine-learned potential, ±8 kJ/mol)

| element | reaction | reaction energy per formula unit formed (kJ/mol) |
| --- | --- | --- |
| B | B2O3 + Sm2O3 ⟶ 2 SmBO3 | -80 |
| Al | Al2O3 + Sm2O3 ⟶ 2 SmAlO3 | -40 |
| In | In2O3 + Sm2O3 ⟶ 2 SmInO3 | -2 |
| Tl | Tl2O3 + Sm2O3 ⟶ 2 TlSmO3 | 19 |